# Relaxed crystal structures (calculated, machine-learned potential, ±0.7 kcal/mol per atom)

MgMn6O10F2
Space group Pm (No. 6), 19 atoms in the conventional cell
Cell: a = 6.590 Å, b = 2.870 Å, c = 10.806 Å, β = 107.18 °
Mg ×1 at 0.1901 0.0000 0.8261; neighbours 5 O at 1.94–2.06 Å, 1 F at 2.05 Å
Mn ×1 at 0.9795 0.0000 0.0017; neighbours 4 O at 1.97–2.27 Å, 2 F at 2.10 Å
Mn ×1 at 0.8094 0.5000 0.6573; neighbours 4 O at 1.81–1.93 Å, 2 F at 1.98 Å
Mn ×1 at 0.5199 0.5000 0.0409; neighbours 5 O at 1.88–2.02 Å
Mn ×1 at 0.6655 0.0000 0.3504; neighbours 6 O at 1.85–2.09 Å
Mn ×1 at 0.3389 0.0000 0.6301; neighbours 5 O at 1.86–1.98 Å, 1 F at 2.23 Å
Mn ×1 at 0.1674 0.5000 0.3386; neighbours 5 O at 1.83–1.92 Å, 1 F at 1.95 Å
O ×1 at 0.9728 0.5000 0.8377; neighbours 3 Mn at 1.93–2.27 Å, 2 Mg at 2.06 Å
O ×1 at 0.3122 0.0000 0.0128; neighbours 1 Mg at 1.94 Å, 3 Mn at 1.94–2.16 Å
O ×1 at 0.6867 0.0000 0.0136; neighbours 3 Mn at 1.88–1.97 Å
O ×1 at 0.3542 0.0000 0.3284; neighbours 3 Mn at 1.92–1.99 Å
O ×1 at 0.7166 0.5000 0.4739; neighbours 3 Mn at 1.89–1.92 Å
O ×1 at 0.3437 0.5000 0.7538; neighbours 2 Mn at 1.96 Å, 2 Mg at 2.04 Å
O ×1 at 0.2828 0.5000 0.5151; neighbours 3 Mn at 1.83–1.86 Å
O ×1 at 0.6207 0.5000 0.2370; neighbours 3 Mn at 1.85–2.02 Å
O ×1 at 0.9799 0.0000 0.3462; neighbours 3 Mn at 1.91–2.09 Å
O ×1 at 0.6532 0.0000 0.6743; neighbours 3 Mn at 1.81–1.98 Å
F ×1 at 0.0042 0.0000 0.6373; neighbours 3 Mn at 1.98–2.23 Å, 1 Mg at 2.05 Å
F ×1 at 0.0609 0.5000 0.1496; neighbours 3 Mn at 1.95–2.10 Å
Volume 195.3 Å³ per formula unit, formation energy −903 kcal/mol

Ba2Cu3YO6
Space group P4/mmm (No. 123), 12 atoms in the conventional cell
Cell: a = 3.840 Å, c = 11.788 Å
Ba ×2 at 0.0000 0.0000 0.1958; neighbours 8 O at 2.76–2.89 Å
Y ×1 at 0.0000 0.0000 0.5000; neighbours 8 O at 2.39 Å
Cu ×2 at 0.5000 0.5000 0.3615; neighbours 5 O at 1.93–2.45 Å
Cu ×1 at 0.5000 0.5000 0.0000; neighbours 2 O at 1.81 Å
O ×4 at 0.5000 0.0000 0.6208; neighbours 2 Cu at 1.93 Å, 2 Y at 2.39 Å, 2 Ba at 2.89 Å
O ×2 at 0.5000 0.5000 0.1533; neighbours 2 Cu at 1.81–2.45 Å, 4 Ba at 2.76 Å
Volume 173.8 Å³ per formula unit, formation energy −614 kcal/mol
Same arrangement of atoms: Ba2Cu3NdO6, Ba2Cu3HoO6, Ba2Cu3PrO6

Li2CuSiO4
Space group C2 (No. 5), 32 atoms in the conventional cell
Cell: a = 7.166 Å, b = 7.648 Å, c = 6.053 Å, β = 94.80 °
Li ×4 at 0.3187 0.9983 0.2295; neighbours 4 O at 1.89–2.08 Å
Li ×2 at 0.5000 0.6878 0.5000; neighbours 4 O at 1.92–2.01 Å
Li ×2 at 0.5000 0.3140 0.0000; neighbours 4 O at 1.90–1.98 Å
Cu ×2 at 0.5000 0.6788 0.0000; neighbours 4 O at 1.91–1.98 Å
Cu ×2 at 0.5000 0.3223 0.5000; neighbours 4 O at 1.92–1.95 Å
Si ×4 at 0.3210 0.9995 0.7317; neighbours 4 O at 1.62–1.64 Å
O ×4 at 0.1837 0.9963 0.9333; neighbours 1 Si at 1.63 Å, 2 Li at 1.96–1.98 Å, 1 Cu at 1.98 Å
O ×4 at 0.1956 0.9991 0.4941; neighbours 1 Si at 1.63 Å, 2 Li at 1.89–2.01 Å, 1 Cu at 1.95 Å
O ×4 at 0.4683 0.8343 0.7524; neighbours 1 Si at 1.64 Å, 1 Cu at 1.91 Å, 2 Li at 1.92–1.97 Å
O ×4 at 0.4555 0.1707 0.7439; neighbours 1 Si at 1.62 Å, 2 Li at 1.90–2.08 Å, 1 Cu at 1.92 Å
Volume 82.6 Å³ per formula unit, formation energy −425 kcal/mol

Ca2Fe3Si3O14
Space group P-1 (No. 2), 44 atoms in the conventional cell
Cell: a = 5.865 Å, b = 8.658 Å, c = 10.341 Å, α = 82.90 °, β = 73.59 °, γ = 89.85 °
Ca ×2 at 0.6553 0.1718 0.6928; neighbours 9 O at 2.24–3.14 Å
Ca ×2 at 0.1589 0.7614 0.6761; neighbours 7 O at 2.32–2.51 Å
Fe ×2 at 0.7565 0.2656 0.0117; neighbours 6 O at 1.71–2.08 Å
Fe ×2 at 0.7415 0.7517 0.9791; neighbours 6 O at 1.71–2.08 Å
Fe ×1 at 0.5000 0.5000 0.5000; neighbours 6 O at 1.82–2.10 Å
Fe ×1 at 0.0000 0.5000 0.5000; neighbours 6 O at 1.81–2.11 Å
Si ×2 at 0.2465 0.1643 0.5086; neighbours 4 O at 1.57–1.66 Å
Si ×2 at 0.4052 0.4610 0.1969; neighbours 4 O at 1.62–1.66 Å
Si ×2 at 0.0920 0.0647 0.8222; neighbours 4 O at 1.59–1.64 Å
O ×2 at 0.0204 0.3697 0.9585; neighbours 2 Fe at 1.71–1.95 Å
O ×2 at 0.3285 0.5272 0.3463; neighbours 1 Si at 1.66 Å, 2 Fe at 2.10–2.11 Å, 1 Ca at 2.59 Å
O ×2 at 0.1736 0.0533 0.6581; neighbours 2 Si at 1.64–1.66 Å, 3 Ca at 2.51–3.14 Å
O ×2 at 0.2989 0.0538 0.3952; neighbours 1 Si at 1.57 Å, 1 Ca at 2.24 Å
O ×2 at 0.4795 0.2734 0.5068; neighbours 1 Si at 1.66 Å, 1 Fe at 1.96 Å, 2 Ca at 2.46–2.50 Å
O ×2 at 0.9850 0.7253 0.4920; neighbours 1 Si at 1.66 Å, 1 Fe at 1.94 Å, 2 Ca at 2.45–2.49 Å
O ×2 at 0.1958 0.5026 0.6078; neighbours 2 Fe at 1.81 Å, 1 Ca at 2.42 Å
O ×2 at 0.0547 0.8815 0.8843; neighbours 1 Si at 1.63 Å, 2 Fe at 2.08 Å, 1 Ca at 2.43 Å
O ×2 at 0.3030 0.1482 0.8593; neighbours 1 Si at 1.59 Å, 1 Fe at 1.93 Å, 1 Ca at 2.28 Å
O ×2 at 0.1541 0.8479 0.1416; neighbours 1 Si at 1.60 Å, 1 Fe at 1.91 Å, 1 Ca at 2.28 Å
O ×2 at 0.4629 0.1376 0.0758; neighbours 2 Fe at 1.71–1.95 Å
O ×2 at 0.6427 0.3605 0.1773; neighbours 1 Si at 1.62 Å, 1 Fe at 1.94 Å, 1 Ca at 2.32 Å
O ×2 at 0.8105 0.6427 0.8218; neighbours 1 Si at 1.62 Å, 1 Fe at 1.93 Å, 1 Ca at 2.32 Å
O ×2 at 0.5439 0.3848 0.9160; neighbours 1 Si at 1.63 Å, 2 Fe at 2.01 Å, 1 Ca at 3.06 Å
Volume 249.8 Å³ per formula unit, formation energy −1237 kcal/mol